Crystal structure (computed, ±3 kJ/mol per atom)

FeWC8Sb2Se2O8F12
Space group P2_1/c (No. 14), 136 atoms in the conventional cell
Cell: a = 14.949 Å, b = 11.937 Å, c = 11.984 Å, β = 92.79 °
Fe ×4; neighbours 3 C at 1.81–1.83 Å, 2 Se at 2.34 Å
Sb ×4; neighbours 6 F at 1.87–1.89 Å
Sb ×4; neighbours 6 F at 1.87–1.89 Å
W ×4; neighbours 5 C at 2.04–2.14 Å, 2 Se at 2.61 Å
C ×4; neighbours 1 O at 1.15 Å, 1 W at 2.04 Å
C ×4; neighbours 1 O at 1.13 Å, 1 Fe at 1.81 Å
C ×4; neighbours 1 O at 1.13 Å, 1 W at 2.10 Å
C ×4; neighbours 1 O at 1.13 Å, 1 W at 2.12 Å
C ×4; neighbours 1 O at 1.13 Å, 1 Fe at 1.82 Å
C ×4; neighbours 1 O at 1.12 Å, 1 W at 2.14 Å
C ×4; neighbours 1 O at 1.12 Å, 1 W at 2.11 Å
C ×4; neighbours 1 O at 1.13 Å, 1 Fe at 1.83 Å
Se ×4; neighbours 1 Se at 2.29 Å, 1 Fe at 2.34 Å, 1 W at 2.61 Å
Se ×4; neighbours 1 Se at 2.29 Å, 1 Fe at 2.35 Å, 1 W at 2.61 Å
O ×4; neighbours 1 C at 1.12 Å
O ×4; neighbours 1 C at 1.12 Å
O ×4; neighbours 1 C at 1.13 Å
O ×4; neighbours 1 C at 1.13 Å
O ×4; neighbours 1 C at 1.15 Å
O ×4; neighbours 1 C at 1.13 Å
O ×4; neighbours 1 C at 1.13 Å
O ×4; neighbours 1 C at 1.13 Å
F ×4; neighbours 1 Sb at 1.89 Å
F ×4; neighbours 1 Sb at 1.88 Å
F ×4; neighbours 1 Sb at 1.88 Å
F ×4; neighbours 1 Sb at 1.87 Å
F ×4; neighbours 1 Sb at 1.88 Å
F ×4; neighbours 1 Sb at 1.89 Å
F ×4; neighbours 1 Sb at 1.88 Å
F ×4; neighbours 1 Sb at 1.88 Å
F ×4; neighbours 1 Sb at 1.88 Å
F ×4; neighbours 1 Sb at 1.89 Å
F ×4; neighbours 1 Sb at 1.88 Å
F ×4; neighbours 1 Sb at 1.87 Å
Volume 534.0 Å³ per formula unit, formation energy -4785 kJ/mol